## Crystal structures (computed, machine-learned potential, ±0.03 eV per atom)

Li4CrP2O8
Space group P2_1/c (No. 14), 60 atoms in the conventional cell
Cell: a = 8.305 Å, b = 10.040 Å, c = 8.226 Å, β = 105.98 °
Li ×4 at 0.9671 0.9242 0.2263; neighbours 4 O at 1.97–2.05 Å
Li ×4 at 0.1067 0.3457 0.6068; neighbours 4 O at 1.94–2.07 Å
Li ×4 at 0.3538 0.3357 0.3563; neighbours 4 O at 1.93–2.06 Å
Li ×4 at 0.8678 0.3300 0.8517; neighbours 4 O at 1.84–1.94 Å
Cr ×4 at 0.6104 0.1477 0.6040; neighbours 4 O at 2.02–2.06 Å
P ×4 at 0.7405 0.0957 0.9756; neighbours 4 O at 1.53–1.55 Å
P ×4 at 0.7879 0.5857 0.0132; neighbours 4 O at 1.54 Å
O ×4 at 0.1109 0.8575 0.0889; neighbours 1 P at 1.54 Å, 3 Li at 1.94–2.07 Å
O ×4 at 0.2360 0.0520 0.9788; neighbours 1 P at 1.53 Å, 3 Li at 1.95–2.05 Å
O ×4 at 0.3684 0.1478 0.4510; neighbours 1 P at 1.54 Å, 1 Li at 2.03 Å, 1 Cr at 2.06 Å
O ×4 at 0.1664 0.3419 0.1324; neighbours 1 P at 1.54 Å, 3 Li at 1.94–2.06 Å
O ×4 at 0.4247 0.6246 0.6630; neighbours 1 P at 1.55 Å, 1 Li at 1.93 Å, 1 Cr at 2.03 Å
O ×4 at 0.2504 0.9383 0.5340; neighbours 1 P at 1.54 Å, 1 Li at 1.88 Å, 1 Cr at 2.02 Å
O ×4 at 0.7364 0.1775 0.1314; neighbours 1 P at 1.53 Å, 1 Li at 1.84 Å, 1 Cr at 2.02 Å
O ×4 at 0.9321 0.9060 0.6768; neighbours 1 P at 1.54 Å, 3 Li at 1.90–1.99 Å
Volume 164.8 Å³ per formula unit, formation energy -38.14 eV per formula unit

Li2Cr5P4O16
Space group P-1 (No. 2), 27 atoms in the conventional cell
Cell: a = 5.267 Å, b = 8.010 Å, c = 8.707 Å, α = 62.97 °, β = 84.88 °, γ = 78.53 °
Li ×2 at 0.3357 0.2596 0.6883; neighbours 3 O at 1.92–1.96 Å
Cr ×2 at 0.2908 0.4531 0.2874; neighbours 4 O at 2.00–2.05 Å
Cr ×2 at 0.8190 0.2199 0.2181; neighbours 5 O at 2.03–2.21 Å
Cr ×1 at 0.0000 0.0000 0.0000; neighbours 6 O at 2.05–2.45 Å
P ×2 at 0.8704 0.2174 0.5874; neighbours 4 O at 1.51–1.56 Å
P ×2 at 0.3358 0.3102 0.9941; neighbours 4 O at 1.52–1.55 Å
O ×2 at 0.6652 0.3410 0.6481; neighbours 1 P at 1.54 Å, 1 Li at 1.92 Å, 1 Cr at 2.03 Å
O ×2 at 0.8986 0.6822 0.4946; neighbours 1 P at 1.53 Å, 1 Li at 1.93 Å, 1 Cr at 2.00 Å
O ×2 at 0.3788 0.5093 0.8529; neighbours 1 P at 1.55 Å, 2 Cr at 2.03–2.04 Å
O ×2 at 0.3991 0.8151 0.9476; neighbours 1 P at 1.52 Å, 2 Cr at 2.07–2.45 Å
O ×2 at 0.8151 0.6686 0.8538; neighbours 1 P at 1.54 Å, 2 Cr at 2.05–2.21 Å
O ×2 at 0.9789 0.0358 0.7526; neighbours 1 P at 1.56 Å, 2 Cr at 2.03–2.05 Å
O ×2 at 0.2558 0.8342 0.5299; neighbours 1 P at 1.51 Å, 1 Cr at 2.05 Å
O ×2 at 0.1767 0.2336 0.9088; neighbours 1 P at 1.54 Å, 1 Li at 1.96 Å, 1 Cr at 2.05 Å
Volume 320.7 Å³ per formula unit, formation energy -64.08 eV per formula unit

Li3CrP2O9
Space group P2_1 (No. 4), 60 atoms in the conventional cell
Cell: a = 6.708 Å, b = 8.743 Å, c = 11.013 Å, β = 90.42 °
Li ×2 at 0.5832 0.3936 0.8948; neighbours 4 O at 1.89–2.17 Å
Li ×2 at 0.6832 0.2328 0.5017; neighbours 4 O at 1.99–2.23 Å
Li ×2 at 0.8046 0.8894 0.2404; neighbours 4 O at 1.85–2.12 Å
Li ×2 at 0.7008 0.1100 0.7369; neighbours 4 O at 1.87–2.16 Å
Li ×2 at 0.8245 0.7720 0.0059; neighbours 4 O at 1.96–2.43 Å
Li ×2 at 0.9218 0.6143 0.4096; neighbours 5 O at 1.89–2.46 Å
Cr ×2 at 0.5123 0.7604 0.7560; neighbours 6 O at 1.71–2.02 Å
Cr ×2 at 0.9839 0.2415 0.2558; neighbours 6 O at 1.81–1.92 Å
P ×2 at 0.7388 0.1324 0.0292; neighbours 4 O at 1.48–1.61 Å
P ×2 at 0.7453 0.5261 0.1540; neighbours 4 O at 1.50–1.60 Å
P ×2 at 0.7586 0.4725 0.6570; neighbours 4 O at 1.50–1.61 Å
P ×2 at 0.7673 0.8674 0.5297; neighbours 4 O at 1.49–1.59 Å
O ×2 at 0.5517 0.2171 0.0905; neighbours 1 P at 1.61 Å, 1 Cr at 1.79 Å
O ×2 at 0.5510 0.4647 0.2221; neighbours 1 P at 1.60 Å, 1 Cr at 1.85 Å, 1 Li at 2.16 Å
O ×2 at 0.5755 0.7974 0.5881; neighbours 1 P at 1.57 Å, 1 Cr at 1.93 Å, 1 Li at 2.07 Å
O ×2 at 0.5849 0.5378 0.7349; neighbours 1 P at 1.56 Å, 1 Cr at 2.02 Å, 1 Li at 2.17 Å
O ×2 at 0.7181 0.9665 0.0654; neighbours 1 P at 1.51 Å, 3 Li at 1.96–2.17 Å
O ×2 at 0.7142 0.2073 0.3016; neighbours 2 Cr at 1.71–1.91 Å, 1 Li at 2.23 Å
O ×2 at 0.7559 0.6964 0.1674; neighbours 1 P at 1.50 Å, 2 Li at 1.90–1.96 Å
O ×2 at 0.7238 0.1737 0.8986; neighbours 1 P at 1.48 Å, 2 Li at 1.87–2.14 Å
O ×2 at 0.7562 0.5198 0.5263; neighbours 1 P at 1.50 Å, 1 Li at 1.89 Å
O ×2 at 0.7361 0.4782 0.0235; neighbours 1 P at 1.50 Å, 1 Li at 1.89 Å
O ×2 at 0.7710 0.8252 0.3989; neighbours 1 P at 1.49 Å, 2 Li at 1.85–2.11 Å
O ×2 at 0.7573 0.3016 0.6697; neighbours 1 P at 1.50 Å, 2 Li at 1.87–2.00 Å
O ×2 at 0.7585 0.7890 0.7894; neighbours 2 Cr at 1.71–1.85 Å, 1 Li at 2.43 Å
O ×2 at 0.7836 0.0343 0.5649; neighbours 1 P at 1.51 Å, 3 Li at 1.99–2.11 Å
O ×2 at 0.9209 0.4534 0.2276; neighbours 1 P at 1.56 Å, 1 Cr at 1.92 Å, 1 Li at 2.45 Å
O ×2 at 0.9292 0.2029 0.0874; neighbours 1 P at 1.55 Å, 1 Cr at 1.92 Å, 1 Li at 2.04 Å
O ×2 at 0.9562 0.5374 0.7222; neighbours 1 P at 1.61 Å, 1 Cr at 1.84 Å, 1 Li at 2.10 Å
O ×2 at 0.9576 0.7847 0.5868; neighbours 1 P at 1.59 Å, 1 Cr at 1.81 Å, 1 Li at 2.46 Å
Volume 161.4 Å³ per formula unit, formation energy -34.75 eV per formula unit

## Crystal structures (±0.05 eV per atom)

### Cr2P3O10
Space group P2_1 (No. 4), 30 atoms in the conventional cell
Cell: a = 4.610 Å, b = 8.381 Å, c = 8.897 Å, β = 98.08 °
Cr ×2 at 0.0434 0.5758 0.3268; neighbours 6 O at 1.94–2.06 Å
Cr ×2 at 0.0797 0.9407 0.3245; neighbours 6 O at 1.94–2.45 Å
P ×2 at 0.4768 0.7419 0.1388; neighbours 4 O at 1.49–1.60 Å
P ×2 at 0.6055 0.7541 0.5321; neighbours 4 O at 1.52–1.57 Å
P ×2 at 0.6749 0.2484 0.1895; neighbours 4 O at 1.47–1.59 Å
O ×2 at 0.2165 0.1100 0.5066; neighbours 1 P at 1.53 Å, 2 Cr at 2.05–2.18 Å
O ×2 at 0.1310 0.6085 0.7944; neighbours 1 P at 1.47 Å, 1 Cr at 1.94 Å
O ×2 at 0.7924 0.7392 0.2235; neighbours 1 P at 1.54 Å, 2 Cr at 1.94–2.25 Å
O ×2 at 0.5311 0.7381 0.9655; neighbours 2 P at 1.56–1.60 Å
O ×2 at 0.7572 0.9134 0.5193; neighbours 1 P at 1.52 Å, 2 Cr at 2.05–2.45 Å
O ×2 at 0.1826 0.9071 0.7826; neighbours 1 P at 1.49 Å, 1 Cr at 1.94 Å
O ×2 at 0.4272 0.2292 0.2966; neighbours 2 P at 1.57–1.59 Å
O ×2 at 0.6920 0.0938 0.8254; neighbours 1 P at 1.52 Å, 1 Cr at 1.95 Å
O ×2 at 0.3302 0.8970 0.1606; neighbours 1 P at 1.49 Å, 1 Cr at 2.02 Å
O ×2 at 0.2964 0.7530 0.4410; neighbours 1 P at 1.54 Å, 2 Cr at 2.06 Å
Volume 170.2 Å³ per formula unit, formation energy -35.95 eV per formula unit

### C3H3N5
Space group P2_1/c (No. 14), 88 atoms in the conventional cell
Cell: a = 7.310 Å, b = 8.501 Å, c = 13.303 Å, β = 99.39 °
H ×4 at 0.6895 0.5614 0.1100; neighbours 1 N at 1.00 Å
H ×4 at 0.5143 0.7841 0.3138; neighbours 1 N at 1.02 Å
H ×4 at 0.1023 0.4082 0.2121; neighbours 1 N at 1.02 Å
H ×4 at 0.1592 0.1418 0.2868; neighbours 1 N at 1.02 Å
H ×4 at 0.5834 0.9822 0.3114; neighbours 1 N at 1.01 Å
H ×4 at 0.0731 0.5130 0.0944; neighbours 1 N at 1.02 Å
C ×4 at 0.1356 0.5420 0.4015; neighbours 3 N at 1.32–1.40 Å
C ×4 at 0.3333 0.4331 0.5482; neighbours 3 N at 1.32–1.39 Å
C ×4 at 0.4111 0.9082 0.1869; neighbours 3 N at 1.33–1.35 Å
C ×4 at 0.2233 0.7993 0.0524; neighbours 3 N at 1.32–1.40 Å
C ×4 at 0.0359 0.7943 0.4101; neighbours 3 N at 1.32–1.35 Å
C ×4 at 0.7583 0.7892 0.0948; neighbours 3 N at 1.32–1.35 Å
N ×4 at 0.5004 0.8931 0.2819; neighbours 2 H at 1.01 Å, 1 C at 1.33 Å
N ×4 at 0.0381 0.6597 0.3557; neighbours 2 C at 1.32–1.35 Å
N ×4 at 0.1233 0.6824 0.0067; neighbours 2 C at 1.32–1.35 Å
N ×4 at 0.3411 0.2022 0.9997; neighbours 2 C at 1.32–1.35 Å
N ×4 at 0.5753 0.5496 0.3580; neighbours 2 C at 1.32–1.35 Å
N ×4 at 0.2294 0.9419 0.0010; neighbours 3 C at 1.39 Å
N ×4 at 0.3160 0.7818 0.1456; neighbours 2 C at 1.32–1.35 Å
N ×4 at 0.0607 0.4127 0.1350; neighbours 2 H at 1.02 Å, 1 C at 1.32 Å
N ×4 at 0.1416 0.4058 0.3543; neighbours 2 C at 1.32–1.35 Å
N ×4 at 0.7572 0.6545 0.1447; neighbours 2 H at 1.00 Å, 1 C at 1.32 Å
Volume 102.0 Å³ per formula unit, formation energy -0.09 eV per formula unit

### MgMo2W2Te4S4
Space group C2/m (No. 12), 26 atoms in the conventional cell
Cell: a = 5.752 Å, b = 3.321 Å, c = 29.188 Å, β = 93.75 °
Mg ×2 at 0.5000 0.0000 0.5000; neighbours 2 Te at 3.12 Å, 6 Mg at 3.32 Å
Te ×4 at 0.4646 0.0000 0.3928; neighbours 3 W at 2.68 Å, 1 Mg at 3.12 Å
Te ×4 at 0.5773 0.0000 0.7366; neighbours 3 W at 2.69 Å
Mo ×4 at 0.3708 0.0000 0.1029; neighbours 6 S at 2.43 Å
W ×4 at 0.2225 0.0000 0.6718; neighbours 6 Te at 2.68 Å, 6 W at 3.32 Å
S ×4 at 0.3148 0.0000 0.9489; neighbours 3 Mo at 2.43 Å
S ×4 at 0.2213 0.5000 0.1547; neighbours 3 Mo at 2.44 Å
Volume 278.2 Å³ per formula unit, formation energy -5.27 eV per formula unit

### In5Br7
Space group P4_12_12 (No. 92), 192 atoms in the conventional cell
Cell: a = 13.036 Å, c = 36.631 Å
In ×8 at 0.9939 0.0391 0.6698; neighbours 6 Br at 3.00–3.58 Å
In ×8 at 0.8310 0.2833 0.4417; neighbours 3 Br at 2.56–2.59 Å, 1 In at 2.70 Å
In ×4 at 0.2588 0.2588 0.0000; neighbours 4 Br at 3.08–3.52 Å
In ×8 at 0.9697 0.5791 0.1926; neighbours 3 Br at 2.55–2.60 Å, 1 In at 2.70 Å
In ×8 at 0.5334 0.8276 0.6892; neighbours 3 Br at 2.55–2.60 Å, 1 In at 2.70 Å
In ×8 at 0.7369 0.9933 0.2479; neighbours 5 Br at 3.09–3.57 Å
In ×8 at 0.2915 0.9933 0.9182; neighbours 7 Br at 2.98–3.65 Å
In ×8 at 0.9181 0.7194 0.3076; neighbours 3 Br at 2.56–2.59 Å, 1 In at 2.70 Å
In ×8 at 0.4488 0.2335 0.8252; neighbours 6 Br at 3.10–3.47 Å
In ×8 at 0.7681 0.8056 0.0746; neighbours 7 Br at 3.09–3.63 Å
In ×4 at 0.9894 0.9894 0.0000; neighbours 6 Br at 3.09–3.56 Å
Br ×8 at 0.3558 0.4244 0.6553; neighbours 2 In at 2.56–3.37 Å
Br ×8 at 0.4531 0.9259 0.2480; neighbours 3 In at 2.60–3.52 Å
Br ×8 at 0.0987 0.7266 0.3368; neighbours 4 In at 2.59–3.58 Å
Br ×8 at 0.8745 0.8768 0.4499; neighbours 4 In at 2.98–3.10 Å
Br ×8 at 0.6241 0.6305 0.0502; neighbours 4 In at 3.00–3.10 Å
Br ×8 at 0.4282 0.7938 0.7484; neighbours 4 In at 2.60–3.63 Å
Br ×8 at 0.6128 0.0865 0.1548; neighbours 2 In at 2.55–3.34 Å
Br ×8 at 0.0264 0.6065 0.6685; neighbours 5 In at 2.58–3.53 Å
Br ×8 at 0.8578 0.8259 0.6550; neighbours 3 In at 2.56–3.65 Å
Br ×8 at 0.8589 0.0295 0.9159; neighbours 5 In at 2.58–3.56 Å
Br ×8 at 0.2243 0.1503 0.6626; neighbours 4 In at 2.59–3.59 Å
Br ×8 at 0.5452 0.3276 0.9998; neighbours 3 In at 2.58–3.57 Å
Br ×8 at 0.2083 0.8265 0.9985; neighbours 3 In at 2.58–3.56 Å
Br ×8 at 0.8860 0.3340 0.6572; neighbours 2 In at 2.55–3.30 Å
Volume 389.1 Å³ per formula unit, formation energy -10.00 eV per formula unit

### K2Au3
Space group Immm (No. 71), 10 atoms in the conventional cell
Cell: a = 4.849 Å, b = 5.448 Å, c = 9.941 Å
K ×4 at 0.0000 0.5000 0.6962; neighbours 10 Au at 3.32–3.87 Å, 7 K at 3.80–4.85 Å
Au ×2 at 0.5000 0.5000 0.0000; neighbours 4 Au at 2.79 Å, 8 K at 3.35–3.87 Å
Au ×4 at 0.5000 0.2533 0.5000; neighbours 4 Au at 2.69–2.79 Å, 6 K at 3.32–3.39 Å
Volume 131.3 Å³ per formula unit, formation energy -0.83 eV per formula unit

### U11S20
Space group P1 (No. 1), 62 atoms in the conventional cell
Cell: a = 7.855 Å, b = 8.093 Å, c = 22.258 Å, α = 94.11 °, β = 92.02 °, γ = 98.46 °
U: neighbours 7 to 9 S at 2.63–3.76 Å
S: neighbours 3 to 6 U at 2.63–3.76 Å, 0 to 1 S at 2.09 Å
Volume 697.2 Å³ per formula unit, formation energy -53.80 eV per formula unit

## Crystal structure (±3 kJ/mol per atom)

CrPO4
Space group Imma (No. 74), 72 atoms in the conventional cell
Cell: a = 10.380 Å, b = 12.865 Å, c = 6.290 Å
Cr ×8 at 0.2500 0.6340 0.7500
Cr ×4 at 0.0000 0.5000 0.0000
P ×8 at 0.2500 0.4264 0.7500
P ×4 at 0.0000 0.7500 0.9179
O ×8 at 0.0000 0.6504 0.0439
O ×16 at 0.2761 0.6364 0.0552
O ×8 at 0.1227 0.2500 0.2273
O ×16 at 0.6387 0.5096 0.7147
Volume 70.0 Å³ per formula unit, formation energy -1433 kJ/mol

## CrPO5 polymorphs (±7 meV/atom)

a) Cc, 88.4 Å³ per formula unit, energy above the lowest 10 meV/atom
   Cr: 5 O at 1.54–1.90 Å
   P: 4 O at 1.51–1.54 Å
   O: 0 to 1 P at 1.51–1.54 Å, 1 Cr at 1.54–1.90 Å
b) P4/n, 79.2 Å³ per formula unit, energy above the lowest 0 meV/atom
   Cr: 5 O at 1.54–1.86 Å
   P: 4 O at 1.53 Å
   O: 1 Cr at 1.54–1.86 Å, 0 to 1 P at 1.53 Å
c) P-1, 81.8 Å³ per formula unit, energy above the lowest 6 meV/atom
   Cr: 5 O at 1.54–1.88 Å
   P: 4 O at 1.52–1.54 Å
   O: 0 to 1 P at 1.52–1.54 Å, 1 Cr at 1.54–1.88 Å
d) Fdd2, 78.7 Å³ per formula unit, energy above the lowest 108 meV/atom
   Cr: 6 O at 1.55–2.22 Å
   P: 4 O at 1.52–1.55 Å
   O: 0 to 1 P at 1.52–1.55 Å, 1 to 2 Cr at 1.55–2.22 Å

## Li4Cr2P3O12 polymorphs (±14 kJ/mol)

A) P-1, 227.4 Å³ per formula unit, energy above the lowest 26.1 kJ/mol
   Li: 3 to 4 O at 1.90–2.16 Å
   Cr: 6 O at 1.91–2.47 Å
   P: 4 O at 1.50–1.57 Å
   O: 1 P at 1.50–1.57 Å, 0 to 2 Li at 1.90–2.16 Å, 1 Cr at 1.91–2.47 Å
B) P2_1/c, 219.8 Å³ per formula unit, energy above the lowest 0.0 kJ/mol
   Li: 4 to 5 O at 1.85–2.30 Å
   Cr: 5 to 6 O at 1.93–2.21 Å
   P: 4 O at 1.52–1.56 Å
   O: 1 P at 1.52–1.56 Å, 0 to 1 Cr at 1.93–2.21 Å, 0 to 2 Li at 1.85–2.30 Å